## Relaxed crystal structures (computed, ±0.03 eV per atom)

BaCaTbNbO6
Space group F-43m (No. 216), 40 atoms in the conventional cell
Cell: a = 8.373 Å
Ba ×4; neighbours 12 O at 2.96 Å
Ca ×4; neighbours 12 O at 2.96 Å
Tb ×4; neighbours 6 O at 2.21 Å
Nb ×4; neighbours 6 O at 1.97 Å
O ×24; neighbours 1 Nb at 1.97 Å, 1 Tb at 2.21 Å, 2 Ca at 2.96 Å, 2 Ba at 2.96 Å
Volume 146.8 Å³ per formula unit, formation energy -32.79 eV per formula unit
Same arrangement of atoms: NaCeMnWO6, KCeVWO6, NaSrBiHfO6, SrCeEuCrO6

BaCaNbWO6
Space group F-43m (No. 216), 40 atoms in the conventional cell
Cell: a = 8.020 Å
Ba ×4; neighbours 12 O at 2.84 Å
Ca ×4; neighbours 12 O at 2.84 Å
Nb ×4; neighbours 6 O at 2.02 Å
W ×4; neighbours 6 O at 1.99 Å
O ×24; neighbours 1 W at 1.99 Å, 1 Nb at 2.02 Å, 2 Ca at 2.84 Å, 2 Ba at 2.84 Å
Volume 128.9 Å³ per formula unit, formation energy -27.89 eV per formula unit
Same arrangement of atoms: NdEuFeZrO6, NaSrHfWO6, NaSrNdWO6, SrNiPrDyO6

BaCaYNbO6
Space group F-43m (No. 216), 40 atoms in the conventional cell
Cell: a = 8.332 Å
Ba ×4; neighbours 12 O at 2.95 Å
Ca ×4; neighbours 12 O at 2.95 Å
Y ×4; neighbours 6 O at 2.19 Å
Nb ×4; neighbours 6 O at 1.97 Å
O ×24; neighbours 1 Nb at 1.97 Å, 1 Y at 2.19 Å, 2 Ba at 2.95 Å, 2 Ca at 2.95 Å
Volume 144.6 Å³ per formula unit, formation energy -33.28 eV per formula unit
Same arrangement of atoms: CaNiEuDyO6, NaZrSnWO6, SmEuFeHfO6, KEuFeHfO6

BaCaZrNbO6
Space group F-43m (No. 216), 40 atoms in the conventional cell
Cell: a = 8.173 Å
Ba ×4; neighbours 12 O at 2.89 Å
Ca ×4; neighbours 12 O at 2.89 Å
Zr ×4; neighbours 6 O at 2.08 Å
Nb ×4; neighbours 6 O at 2.01 Å
O ×24; neighbours 1 Nb at 2.01 Å, 1 Zr at 2.08 Å, 2 Ca at 2.89 Å, 2 Ba at 2.89 Å
Volume 136.5 Å³ per formula unit, formation energy -32.75 eV per formula unit
Same arrangement of atoms: KPrDySbO6, SrEuDyFeO6, NaCaDyMnO6, BaCaGdSbO6

BaCaNdSbO6
Space group F-43m (No. 216), 40 atoms in the conventional cell
Cell: a = 8.448 Å
Ba ×4; neighbours 12 O at 2.99 Å
Ca ×4; neighbours 12 O at 2.99 Å
Nd ×4; neighbours 6 O at 2.26 Å
Sb ×4; neighbours 6 O at 1.96 Å
O ×24; neighbours 1 Sb at 1.96 Å, 1 Nd at 2.26 Å, 2 Ca at 2.99 Å, 2 Ba at 2.99 Å
Volume 150.7 Å³ per formula unit, formation energy -28.40 eV per formula unit
Same arrangement of atoms: BaSrEuCrO6, KSrBiNbO6, CaTbEuVO6, BaSrTbCrO6

Tl2Ba2Ca2Ni3O10
Space group Imm2 (No. 44), 38 atoms in the conventional cell
Cell: a = 3.769 Å, b = 36.603 Å, c = 3.776 Å
Ba ×4; neighbours 9 O at 2.71–3.15 Å
Ca ×4; neighbours 8 O at 2.45–2.48 Å
Tl ×4; neighbours 6 O at 1.99–2.89 Å
Ni ×4; neighbours 4 O at 1.89 Å
Ni ×2; neighbours 4 O at 1.88 Å
O ×4; neighbours 2 Ni at 1.89 Å, 2 Ca at 2.45 Å, 2 Ba at 2.71 Å
O ×4; neighbours 1 Tl at 1.99 Å, 4 Ba at 2.82 Å
O ×4; neighbours 2 Ni at 1.89 Å, 2 Ca at 2.45 Å, 2 Ba at 2.71 Å
O ×4; neighbours 5 Tl at 2.05–2.89 Å, 1 Ba at 3.15 Å
O ×2; neighbours 2 Ni at 1.89 Å, 4 Ca at 2.47 Å
O ×2; neighbours 2 Ni at 1.88 Å, 4 Ca at 2.48 Å
Volume 260.4 Å³ per formula unit, formation energy -35.85 eV per formula unit

Ba3CaO4
Space group Pm-3m (No. 221), 8 atoms in the conventional cell
Cell: a = 5.381 Å
Ba ×3; neighbours 6 O at 2.69 Å
Ca ×1; neighbours 6 O at 2.69 Å
O ×1; neighbours 6 Ba at 2.69 Å
O ×3; neighbours 4 Ba at 2.69 Å, 2 Ca at 2.69 Å
Volume 155.8 Å³ per formula unit, formation energy -22.74 eV per formula unit
Same arrangement of atoms: Mg3CeO4, Mg3NiO4, Mg3CoO4, Mg3FeO4

BaCaO2
Space group P4/mmm (No. 123), 4 atoms in the conventional cell
Cell: a = 3.699 Å, c = 5.218 Å
Ba ×1; neighbours 6 O at 2.61 Å
Ca ×1; neighbours 6 O at 2.61 Å
O ×1; neighbours 2 Ca at 2.61 Å, 4 Ba at 2.62 Å
O ×1; neighbours 2 Ba at 2.61 Å, 4 Ca at 2.62 Å
Volume 71.4 Å³ per formula unit, formation energy -11.51 eV per formula unit
Same arrangement of atoms: CeGdN2, NaCeS2, LiVO2, LiEuS2